Relaxed crystal structures (calculated, ±0.03 eV per atom)

### CsMg14SbO16
Space group Pmm2 (No. 25), 32 atoms in the conventional cell
Cell: a = 8.093 Å, b = 8.284 Å, c = 5.535 Å
Cs ×1 at 0.5000 0.5000 0.1369; neighbours 10 O at 2.52–3.27 Å
Mg ×1 at 0.0000 0.5000 0.0630; neighbours 5 O at 1.89–2.13 Å
Mg ×1 at 0.0000 0.0000 0.0520; neighbours 5 O at 2.01–2.18 Å
Mg ×2 at 0.5000 0.7448 0.5618; neighbours 5 O at 1.98–2.13 Å
Mg ×2 at 0.0000 0.7501 0.4214; neighbours 5 O at 2.00–2.11 Å
Mg ×2 at 0.7549 0.5000 0.5703; neighbours 5 O at 1.95–2.23 Å
Mg ×2 at 0.7522 0.0000 0.5409; neighbours 5 O at 2.07–2.15 Å
Mg ×4 at 0.7572 0.7432 0.0298; neighbours 5 O at 1.98–2.21 Å
Sb ×1 at 0.5000 0.0000 0.9973; neighbours 5 O at 1.99–2.19 Å
O ×2 at 0.7882 0.5000 0.9197; neighbours 4 Mg at 1.89–2.12 Å, 1 Cs at 2.62 Å
O ×2 at 0.7652 0.0000 0.9214; neighbours 4 Mg at 2.03–2.21 Å, 1 Sb at 2.19 Å
O ×4 at 0.7399 0.7514 0.4285; neighbours 5 Mg at 2.08–2.23 Å, 1 Cs at 3.27 Å
O ×1 at 0.5000 0.5000 0.5970; neighbours 4 Mg at 2.04–2.07 Å, 2 Cs at 2.55–2.99 Å
O ×1 at 0.5000 0.0000 0.6131; neighbours 4 Mg at 2.08–2.13 Å, 1 Sb at 2.13 Å
O ×1 at 0.0000 0.5000 0.4372; neighbours 5 Mg at 2.07–2.12 Å
O ×1 at 0.0000 0.0000 0.4451; neighbours 5 Mg at 2.07–2.18 Å
O ×2 at 0.5000 0.7660 0.9174; neighbours 3 Mg at 1.98–2.18 Å, 1 Sb at 1.99 Å, 1 Cs at 2.52 Å
O ×2 at 0.0000 0.7568 0.0599; neighbours 5 Mg at 1.98–2.13 Å
Volume 371.1 Å³ per formula unit, formation energy −83.90 eV per formula unit

### CsMg14SbO16
Space group P1 (No. 1), 32 atoms in the conventional cell
Cell: a = 4.110 Å, b = 8.297 Å, c = 11.866 Å, α = 92.06 °, β = 90.42 °, γ = 90.00 °
Cs ×1 at 0.9910 0.9761 0.9448; neighbours 5 O at 2.75–3.39 Å
Mg ×1 at 0.9940 0.4855 0.0844; neighbours 4 O at 1.92–2.07 Å
Mg ×1 at 0.0019 0.0049 0.4667; neighbours 6 O at 1.98–2.31 Å
Mg ×1 at 0.4943 0.7436 0.1060; neighbours 5 O at 2.01–2.14 Å
Mg ×1 at 0.4943 0.2287 0.1054; neighbours 5 O at 2.01–2.14 Å
Mg ×1 at 0.5018 0.7657 0.4612; neighbours 6 O at 1.99–2.27 Å
Mg ×1 at 0.5018 0.2432 0.4613; neighbours 6 O at 1.99–2.27 Å
Mg ×1 at 0.4977 0.9945 0.2665; neighbours 6 O at 1.99–2.51 Å
Mg ×1 at 0.4979 0.4948 0.2723; neighbours 6 O at 2.02–2.09 Å
Mg ×1 at 0.5057 0.0143 0.6468; neighbours 5 O at 2.00–2.16 Å
Mg ×1 at 0.5070 0.5170 0.7085; neighbours 4 O at 2.08–2.10 Å
Mg ×1 at 0.9978 0.7596 0.2699; neighbours 6 O at 1.98–2.36 Å
Mg ×1 at 0.9978 0.2295 0.2692; neighbours 6 O at 1.98–2.36 Å
Mg ×1 at 0.0060 0.7578 0.6595; neighbours 5 O at 2.06–2.27 Å
Mg ×1 at 0.0060 0.2712 0.6616; neighbours 5 O at 2.06–2.30 Å
Sb ×1 at 0.0022 0.5047 0.4763; neighbours 5 O at 2.01–2.13 Å
O ×1 at 0.9984 0.9963 0.3000; neighbours 5 Mg at 1.98–2.09 Å
O ×1 at 0.9985 0.4964 0.3064; neighbours 1 Sb at 2.01 Å, 4 Mg at 2.09–2.24 Å
O ×1 at 0.0061 0.0149 0.6614; neighbours 5 Mg at 2.06–2.31 Å, 1 Cs at 3.39 Å
O ×1 at 0.0075 0.5187 0.7333; neighbours 4 Mg at 2.08–2.20 Å
O ×1 at 0.4981 0.7470 0.2850; neighbours 6 Mg at 2.07–2.12 Å
O ×1 at 0.4981 0.2438 0.2845; neighbours 6 Mg at 2.07–2.12 Å
O ×1 at 0.5058 0.7539 0.6521; neighbours 5 Mg at 2.06–2.27 Å
O ×1 at 0.5058 0.2748 0.6518; neighbours 5 Mg at 2.06–2.27 Å
O ×1 at 0.4940 0.9858 0.0986; neighbours 3 Mg at 1.99–2.01 Å, 2 Cs at 2.75 Å
O ×1 at 0.4943 0.4861 0.1023; neighbours 5 Mg at 2.02–2.14 Å
O ×1 at 0.5022 0.0054 0.4780; neighbours 6 Mg at 1.99–2.51 Å
O ×1 at 0.5015 0.5035 0.4463; neighbours 3 Mg at 2.06–2.18 Å, 2 Sb at 2.09 Å
O ×1 at 0.9942 0.7168 0.1021; neighbours 4 Mg at 1.92–2.07 Å, 1 Cs at 2.90 Å
O ×1 at 0.9942 0.2553 0.1009; neighbours 4 Mg at 1.93–2.07 Å, 1 Cs at 2.91 Å
O ×1 at 0.0020 0.7613 0.4686; neighbours 5 Mg at 2.02–2.36 Å, 1 Sb at 2.13 Å
O ×1 at 0.0020 0.2487 0.4682; neighbours 5 Mg at 2.02–2.36 Å, 1 Sb at 2.12 Å
Volume 404.3 Å³ per formula unit, formation energy −85.67 eV per formula unit

### CsMg14SiO16
Space group P1 (No. 1), 32 atoms in the conventional cell
Cell: a = 4.077 Å, b = 8.581 Å, c = 10.303 Å, α = 88.06 °, β = 89.98 °, γ = 89.95 °
Cs ×1 at 0.9995 0.5878 0.3899; neighbours 10 O at 2.67–3.73 Å
Mg ×1 at 0.0022 0.4847 0.9885; neighbours 6 O at 2.04–2.32 Å
Mg ×1 at 0.9992 0.9927 0.5214; neighbours 5 O at 1.94–2.09 Å
Mg ×1 at 0.5120 0.2505 0.9250; neighbours 5 O at 1.97–2.10 Å
Mg ×1 at 0.5019 0.7556 0.9913; neighbours 6 O at 2.04–2.50 Å
Mg ×1 at 0.4995 0.2824 0.5229; neighbours 6 O at 2.04–2.55 Å
Mg ×1 at 0.4988 0.7447 0.5837; neighbours 5 O at 2.01–2.11 Å
Mg ×1 at 0.4992 0.9921 0.3237; neighbours 5 O at 2.04–2.17 Å
Mg ×1 at 0.5000 0.3948 0.1762; neighbours 4 O at 1.98–2.04 Å
Mg ×1 at 0.5016 0.9979 0.7370; neighbours 6 O at 2.05–2.18 Å
Mg ×1 at 0.4987 0.5070 0.7541; neighbours 6 O at 1.98–2.44 Å
Mg ×1 at 0.9996 0.2278 0.3189; neighbours 5 O at 2.02–2.11 Å
Mg ×1 at 0.9975 0.8464 0.1679; neighbours 4 O at 2.03–2.07 Å
Mg ×1 at 0.9999 0.2875 0.7130; neighbours 5 O at 1.99–2.35 Å
Mg ×1 at 0.9981 0.7360 0.7790; neighbours 6 O at 1.98–2.21 Å
Si ×1 at 0.0514 0.0343 0.9363; neighbours 3 O at 1.64–1.66 Å
O ×1 at 0.9993 0.9926 0.3185; neighbours 5 Mg at 2.02–2.09 Å, 1 Cs at 3.53 Å
O ×1 at 0.0001 0.3954 0.1760; neighbours 4 Mg at 2.02–2.05 Å, 1 Cs at 2.80 Å
O ×1 at 0.9898 0.9934 0.7829; neighbours 1 Si at 1.65 Å, 3 Mg at 2.05–2.21 Å
O ×1 at 0.9988 0.4972 0.7906; neighbours 5 Mg at 1.99–2.07 Å
O ×1 at 0.4996 0.2368 0.3207; neighbours 5 Mg at 1.98–2.13 Å, 2 Cs at 3.72 Å
O ×1 at 0.4990 0.8160 0.1889; neighbours 4 Mg at 2.06–2.12 Å, 2 Cs at 3.46 Å
O ×1 at 0.4995 0.2485 0.7339; neighbours 6 Mg at 1.97–2.24 Å
O ×1 at 0.4982 0.7496 0.7843; neighbours 6 Mg at 2.04–2.17 Å
O ×1 at 0.4560 0.0150 0.9470; neighbours 1 Si at 1.66 Å, 3 Mg at 2.04–2.26 Å
O ×1 at 0.5016 0.4640 0.9892; neighbours 6 Mg at 1.97–2.50 Å
O ×1 at 0.4991 0.9854 0.5346; neighbours 6 Mg at 2.04–2.55 Å
O ×1 at 0.4992 0.5134 0.5615; neighbours 3 Mg at 1.98–2.04 Å, 2 Cs at 2.76 Å
O ×1 at 0.0008 0.2239 0.9371; neighbours 1 Si at 1.64 Å, 4 Mg at 2.01–2.35 Å
O ×1 at 0.0013 0.7342 0.9933; neighbours 5 Mg at 2.04–2.21 Å
O ×1 at 0.9995 0.2339 0.5236; neighbours 5 Mg at 2.02–2.11 Å, 1 Cs at 3.29 Å
O ×1 at 0.9989 0.7786 0.5892; neighbours 4 Mg at 1.94–2.06 Å, 1 Cs at 2.67 Å
Volume 360.3 Å³ per formula unit, formation energy −87.81 eV per formula unit

### CsMg6SiO8
Space group P1 (No. 1), 16 atoms in the conventional cell
Cell: a = 4.160 Å, b = 6.673 Å, c = 7.251 Å, α = 91.22 °, β = 90.05 °, γ = 90.43 °
Cs ×1 at 0.5067 0.6445 0.0238; neighbours 11 O at 2.76–4.06 Å
Mg ×1 at 0.0033 0.8952 0.4953; neighbours 5 O at 2.02–2.11 Å
Mg ×1 at 0.5016 0.5812 0.5045; neighbours 5 O at 1.94–2.15 Å
Mg ×1 at 0.0007 0.3996 0.7265; neighbours 5 O at 2.06–2.11 Å
Mg ×1 at 0.0001 0.3755 0.2879; neighbours 5 O at 2.06–2.09 Å
Mg ×1 at 0.5069 0.1056 0.7163; neighbours 5 O at 1.98–2.11 Å
Mg ×1 at 0.5058 0.0844 0.2663; neighbours 5 O at 1.94–2.11 Å
Si ×1 at 0.0431 0.0958 0.9897; neighbours 4 O at 1.66–1.93 Å
O ×1 at 0.0010 0.0908 0.7263; neighbours 1 Si at 1.92 Å, 4 Mg at 2.06–2.11 Å
O ×1 at 0.9999 0.0648 0.2526; neighbours 1 Si at 1.93 Å, 4 Mg at 2.06–2.11 Å, 2 Cs at 3.81–3.87 Å
O ×1 at 0.5008 0.4017 0.7116; neighbours 4 Mg at 1.94–2.08 Å, 1 Cs at 2.76 Å
O ×1 at 0.5001 0.3714 0.3120; neighbours 4 Mg at 1.94–2.09 Å, 1 Cs at 2.80 Å
O ×1 at 0.9909 0.3414 0.0054; neighbours 1 Si at 1.66 Å, 2 Mg at 2.06 Å, 2 Cs at 2.87–2.94 Å
O ×1 at 0.0017 0.5931 0.4997; neighbours 5 Mg at 2.02–2.11 Å, 2 Cs at 4.04–4.06 Å
O ×1 at 0.4346 0.0520 0.9878; neighbours 1 Si at 1.66 Å, 2 Mg at 2.03–2.05 Å, 2 Cs at 2.76–3.97 Å
O ×1 at 0.5028 0.9030 0.4942; neighbours 5 Mg at 2.07–2.15 Å, 1 Cs at 3.79 Å
Volume 201.3 Å³ per formula unit, formation energy −42.43 eV per formula unit

### CsMg14SiO16
Space group P1 (No. 1), 32 atoms in the conventional cell
Cell: a = 4.085 Å, b = 8.388 Å, c = 11.126 Å, α = 98.90 °, β = 90.15 °, γ = 90.03 °
Cs ×1 at 0.0027 0.5298 0.0414; neighbours 8 O at 2.63–3.87 Å
Mg ×1 at 0.9994 0.9910 0.4967; neighbours 5 O at 1.98–2.07 Å
Mg ×1 at 0.0004 0.4903 0.5115; neighbours 6 O at 1.99–2.18 Å
Mg ×1 at 0.4874 0.1309 0.0871; neighbours 4 O at 2.01–2.26 Å
Mg ×1 at 0.4956 0.8011 0.9065; neighbours 5 O at 1.86–2.17 Å
Mg ×1 at 0.5004 0.2438 0.5195; neighbours 5 O at 1.97–2.07 Å
Mg ×1 at 0.5005 0.7464 0.5216; neighbours 6 O at 2.04–2.20 Å
Mg ×1 at 0.4949 0.0449 0.7194; neighbours 6 O at 2.01–2.16 Å
Mg ×1 at 0.5026 0.5223 0.7297; neighbours 6 O at 1.91–2.47 Å
Mg ×1 at 0.4989 0.9343 0.2892; neighbours 5 O at 2.03–2.58 Å
Mg ×1 at 0.4989 0.4601 0.3228; neighbours 5 O at 2.01–2.16 Å
Mg ×1 at 0.0020 0.2949 0.7048; neighbours 5 O at 1.94–2.23 Å
Mg ×1 at 0.0025 0.7588 0.7138; neighbours 5 O at 1.95–2.16 Å
Mg ×1 at 0.9981 0.2033 0.3090; neighbours 5 O at 2.08–2.13 Å
Mg ×1 at 0.9990 0.7049 0.3299; neighbours 5 O at 2.04–2.10 Å
Si ×1 at 0.9417 0.0447 0.9071; neighbours 4 O at 1.62–1.67 Å
O ×1 at 0.0070 0.0783 0.7646; neighbours 1 Si at 1.67 Å, 3 Mg at 2.03–2.16 Å
O ×1 at 0.0022 0.5236 0.6930; neighbours 5 Mg at 1.94–2.08 Å, 1 Cs at 3.87 Å
O ×1 at 0.9989 0.9520 0.3163; neighbours 5 Mg at 1.98–2.12 Å
O ×1 at 0.9988 0.4553 0.3183; neighbours 5 Mg at 2.04–2.12 Å, 1 Cs at 3.24 Å
O ×1 at 0.5024 0.2783 0.6989; neighbours 5 Mg at 1.97–2.05 Å
O ×1 at 0.5026 0.7915 0.7103; neighbours 6 Mg at 2.06–2.30 Å
O ×1 at 0.4981 0.2016 0.2713; neighbours 5 Mg at 2.04–2.28 Å
O ×1 at 0.4990 0.7031 0.3216; neighbours 5 Mg at 2.03–2.20 Å, 2 Cs at 3.81–3.83 Å
O ×1 at 0.5371 0.0503 0.9086; neighbours 1 Si at 1.65 Å, 3 Mg at 2.01–2.11 Å
O ×1 at 0.5027 0.5784 0.9023; neighbours 2 Mg at 1.86–1.91 Å, 2 Cs at 2.63 Å
O ×1 at 0.4996 0.9980 0.5235; neighbours 6 Mg at 2.06–2.58 Å
O ×1 at 0.5004 0.4870 0.5051; neighbours 6 Mg at 2.01–2.47 Å
O ×1 at 0.0157 0.1626 0.0356; neighbours 1 Si at 1.64 Å, 2 Mg at 2.04–2.26 Å, 1 Cs at 3.07 Å
O ×1 at 0.0098 0.8525 0.8989; neighbours 1 Si at 1.62 Å, 3 Mg at 2.04–2.15 Å, 1 Cs at 3.34 Å
O ×1 at 0.0002 0.2350 0.5026; neighbours 6 Mg at 2.04–2.23 Å
O ×1 at 0.0005 0.7510 0.5189; neighbours 6 Mg at 2.04–2.18 Å
Volume 376.7 Å³ per formula unit, formation energy −90.03 eV per formula unit

### Cs8MgSn8O12
Space group P1 (No. 1), 29 atoms in the conventional cell
Cell: a = 6.112 Å, b = 9.073 Å, c = 13.976 Å, α = 85.47 °, β = 86.58 °, γ = 88.42 °
Cs ×1 at 0.2160 0.4497 0.6174; neighbours 7 O at 2.97–3.77 Å
Cs ×1 at 0.7433 0.5405 0.3773; neighbours 7 O at 3.04–3.83 Å
Cs ×1 at 0.7134 0.9770 0.8594; neighbours 6 O at 2.97–3.34 Å
Cs ×1 at 0.2749 0.0661 0.1414; neighbours 6 O at 3.05–3.43 Å
Cs ×1 at 0.4349 0.6652 0.9528; neighbours 2 O at 3.09–3.44 Å
Cs ×1 at 0.8009 0.3660 0.0981; neighbours 3 O at 2.95–3.08 Å
Cs ×1 at 0.7361 0.1525 0.5854; neighbours 3 O at 2.93–3.22 Å
Cs ×1 at 0.2354 0.8474 0.4123; neighbours 3 O at 2.95–3.16 Å
Mg ×1 at 0.9844 0.6146 0.8394; neighbours 1 O at 1.95 Å
Sn ×1 at 0.1904 0.1912 0.8499; neighbours 3 O at 2.06 Å
Sn ×1 at 0.7725 0.8193 0.1513; neighbours 3 O at 2.04–2.07 Å
Sn ×1 at 0.7194 0.7098 0.6318; neighbours 3 O at 2.03–2.09 Å
Sn ×1 at 0.2473 0.2912 0.3689; neighbours 3 O at 2.04 Å
Sn ×1 at 0.2312 0.8974 0.6958; neighbours 3 O at 2.02–2.13 Å
Sn ×1 at 0.7554 0.1095 0.3108; neighbours 3 O at 2.04–2.08 Å
Sn ×1 at 0.6736 0.3778 0.7890; neighbours 3 O at 2.07 Å
Sn ×1 at 0.2673 0.6142 0.2139; neighbours 3 O at 2.06–2.07 Å
O ×1 at 0.9775 0.7397 0.7196; neighbours 1 Mg at 1.95 Å, 2 Sn at 2.09–2.13 Å, 2 Cs at 3.34 Å
O ×1 at 0.5113 0.2614 0.2754; neighbours 2 Sn at 2.04–2.06 Å, 3 Cs at 3.06–3.38 Å
O ×1 at 0.9379 0.2375 0.7599; neighbours 2 Sn at 2.06 Å, 3 Cs at 2.96–3.12 Å
O ×1 at 0.5051 0.7606 0.2427; neighbours 2 Sn at 2.07 Å, 3 Cs at 2.95–3.33 Å
O ×1 at 0.0064 0.2578 0.2773; neighbours 2 Sn at 2.05–2.08 Å, 3 Cs at 2.95–3.34 Å
O ×1 at 0.4824 0.7538 0.7344; neighbours 2 Sn at 2.03–2.06 Å, 3 Cs at 3.09–3.77 Å
O ×1 at 0.0116 0.7589 0.2437; neighbours 2 Sn at 2.04–2.06 Å, 3 Cs at 2.97–3.43 Å
O ×1 at 0.4457 0.2326 0.7489; neighbours 2 Sn at 2.06 Å, 3 Cs at 2.93–3.16 Å
O ×1 at 0.1988 0.9669 0.8301; neighbours 2 Sn at 2.02–2.07 Å, 3 Cs at 2.97–3.44 Å
O ×1 at 0.7715 0.0388 0.1752; neighbours 2 Sn at 2.04 Å, 3 Cs at 3.08–3.10 Å
O ×1 at 0.7117 0.4848 0.6525; neighbours 2 Sn at 2.04–2.08 Å, 4 Cs at 3.10–3.83 Å
O ×1 at 0.2459 0.5179 0.3526; neighbours 2 Sn at 2.05 Å, 4 Cs at 3.07–3.70 Å
Volume 771.0 Å³ per formula unit, formation energy −44.46 eV per formula unit

### Cs2MgTm2W4O16
Space group P1 (No. 1), 25 atoms in the conventional cell
Cell: a = 7.419 Å, b = 7.457 Å, c = 7.934 Å, α = 62.53 °, β = 88.62 °, γ = 62.91 °
Cs ×1 at 0.1520 0.7385 0.8894; neighbours 14 O at 2.74–3.93 Å
Cs ×1 at 0.7838 0.2576 0.1809; neighbours 14 O at 2.87–3.93 Å
Tm ×1 at 0.7417 0.7609 0.2033; neighbours 7 O at 2.24–2.45 Å
Tm ×1 at 0.2619 0.2311 0.7907; neighbours 7 O at 2.25–2.54 Å
Mg ×1 at 0.3678 0.7533 0.6129; neighbours 4 O at 1.86–2.06 Å
W ×1 at 0.3083 0.6990 0.2944; neighbours 6 O at 1.82–2.11 Å
W ×1 at 0.7031 0.2926 0.6938; neighbours 6 O at 1.82–2.20 Å
W ×1 at 0.7223 0.7984 0.6803; neighbours 6 O at 1.78–2.17 Å
W ×1 at 0.2950 0.2070 0.3064; neighbours 6 O at 1.79–2.17 Å
O ×1 at 0.2236 0.9582 0.3515; neighbours 1 Mg at 1.86 Å, 2 W at 2.01–2.03 Å, 2 Cs at 2.87–3.93 Å
O ×1 at 0.7506 0.0619 0.6180; neighbours 2 W at 1.90–1.96 Å, 2 Cs at 2.88–3.14 Å
O ×1 at 0.6457 0.5491 0.7541; neighbours 1 Mg at 1.87 Å, 2 W at 2.02–2.04 Å, 2 Cs at 2.93–3.61 Å
O ×1 at 0.3819 0.4155 0.2795; neighbours 2 W at 1.87–1.99 Å, 2 Cs at 2.82–2.90 Å
O ×1 at 0.9711 0.6115 0.6637; neighbours 1 W at 1.78 Å, 1 Tm at 2.37 Å, 1 Cs at 2.96 Å
O ×1 at 0.0399 0.3917 0.3178; neighbours 1 W at 1.79 Å, 1 Tm at 2.35 Å, 2 Cs at 2.94–3.56 Å
O ×1 at 0.3933 0.8565 0.0760; neighbours 1 W at 1.88 Å, 2 Tm at 2.38–2.45 Å, 2 Cs at 2.99–3.73 Å
O ×1 at 0.6278 0.1310 0.9123; neighbours 1 W at 1.85 Å, 2 Tm at 2.40–2.54 Å, 2 Cs at 3.12–3.72 Å
O ×1 at 0.6289 0.5341 0.4161; neighbours 2 W at 1.97–2.11 Å, 1 Tm at 2.24 Å, 1 Cs at 3.22 Å
O ×1 at 0.3619 0.4920 0.5946; neighbours 1 Mg at 2.04 Å, 2 W at 2.08–2.20 Å, 1 Tm at 2.29 Å, 1 Cs at 3.53 Å
O ×1 at 0.5992 0.9423 0.3855; neighbours 2 W at 2.06–2.09 Å, 1 Tm at 2.34 Å, 1 Cs at 3.06 Å
O ×1 at 0.3876 0.0147 0.6231; neighbours 1 Mg at 2.06 Å, 2 W at 2.17 Å, 1 Tm at 2.41 Å, 1 Cs at 3.29 Å
O ×1 at 0.0362 0.7873 0.2306; neighbours 1 W at 1.82 Å, 1 Tm at 2.31 Å, 2 Cs at 2.95 Å
O ×1 at 0.9761 0.2069 0.7522; neighbours 1 W at 1.82 Å, 1 Tm at 2.25 Å, 2 Cs at 2.74–3.77 Å
O ×1 at 0.7589 0.7201 0.9349; neighbours 1 W at 1.81 Å, 1 Tm at 2.28 Å, 2 Cs at 2.99 Å
O ×1 at 0.2647 0.2765 0.0546; neighbours 1 W at 1.81 Å, 1 Tm at 2.27 Å, 3 Cs at 2.75–3.93 Å
Volume 337.0 Å³ per formula unit, formation energy −63.66 eV per formula unit

### Cs2MgTm2W4O16
Space group C2 (No. 5), 50 atoms in the conventional cell
Cell: a = 11.029 Å, b = 10.622 Å, c = 7.473 Å, β = 130.08 °
Cs ×2 at 0.0000 0.8280 0.5000; neighbours 16 O at 2.77–4.06 Å
Cs ×2 at 0.0000 0.2026 0.0000; neighbours 14 O at 2.82–3.81 Å
Tm ×2 at 0.0000 0.2244 0.5000; neighbours 8 O at 2.21–2.92 Å
Tm ×2 at 0.0000 0.7615 0.0000; neighbours 8 O at 2.27–2.94 Å
Mg ×2 at 0.0000 0.5625 0.5000; neighbours 6 O at 1.85–2.22 Å
W ×4 at 0.7909 0.4841 0.5427; neighbours 6 O at 1.81–2.20 Å
W ×4 at 0.2057 0.5001 0.9671; neighbours 6 O at 1.80–2.21 Å
O ×4 at 0.7815 0.5599 0.2842; neighbours 1 Mg at 1.85 Å, 2 W at 2.03–2.07 Å, 2 Cs at 2.82–3.39 Å
O ×4 at 0.1860 0.4371 0.1815; neighbours 2 W at 1.87–1.97 Å, 2 Cs at 2.90–2.94 Å
O ×4 at 0.2845 0.3376 0.6170; neighbours 1 W at 1.81 Å, 2 Tm at 2.39–2.92 Å, 2 Cs at 3.02–3.81 Å
O ×4 at 0.7115 0.6470 0.8759; neighbours 1 W at 1.81 Å, 2 Tm at 2.36–2.94 Å, 3 Cs at 3.07–4.06 Å
O ×4 at 0.0213 0.3972 0.7012; neighbours 2 W at 2.02–2.20 Å, 1 Mg at 2.22 Å, 1 Tm at 2.29 Å, 1 Cs at 3.16 Å
O ×4 at 0.9826 0.6096 0.7640; neighbours 2 W at 2.12–2.21 Å, 1 Mg at 2.16 Å, 1 Tm at 2.31 Å, 1 Cs at 3.13 Å
O ×4 at 0.6300 0.5875 0.4560; neighbours 1 W at 1.82 Å, 1 Tm at 2.21 Å, 2 Cs at 2.98–3.22 Å
O ×4 at 0.3632 0.3962 0.0479; neighbours 1 W at 1.80 Å, 1 Tm at 2.27 Å, 2 Cs at 2.77–3.70 Å
Volume 334.9 Å³ per formula unit, formation energy −63.58 eV per formula unit